Reactions of FeCl3 with chlorides of the alkali metals (computed, ±0.04 eV)

| element | reaction | energy per formula unit of product (eV) |
| --- | --- | --- |
| Li | LiCl + FeCl3 ⟶ LiFeCl4 | 0.13 |
| Na | NaCl + FeCl3 ⟶ NaFeCl4 | 0.00 |
| K | KCl + FeCl3 ⟶ KFeCl4 | -0.33 |
| Rb | RbCl + FeCl3 ⟶ RbFeCl4 | -0.42 |
| Cs | CsCl + FeCl3 ⟶ CsFeCl4 | -0.60 |

* * *

Reactions of GaBr3 with bromides of the alkali metals (±4 kJ/mol)

element,reaction,energy per formula unit of product (kJ/mol),change in volume (%)
Li,LiBr + GaBr3 ⟶ LiGaBr4,-22,0.4
Na,NaBr + GaBr3 ⟶ NaGaBr4,-25,4.7
K,KBr + GaBr3 ⟶ KGaBr4,-49,1.6
Rb,RbBr + GaBr3 ⟶ RbGaBr4,-54,1.5
Cs,CsBr + GaBr3 ⟶ CsGaBr4,-68,8.2

* * *

Reactions of GaCl3 with chlorides of the alkali metals (±0.07 eV)

{"element": "K", "reaction": "3 KCl + GaCl3 -> K3GaCl6", "energy per formula unit of product (eV)": "0.34"}
{"element": "Rb", "reaction": "3 RbCl + GaCl3 -> Rb3GaCl6", "energy per formula unit of product (eV)": "0.02"}
{"element": "Cs", "reaction": "3 CsCl + GaCl3 -> Cs3GaCl6", "energy per formula unit of product (eV)": "-0.23"}

* * *

Reactions of Ga2O3 with oxides of the alkali metals (±3 kcal/mol)

element,reaction,reaction energy per formula unit formed (kcal/mol)
K,3 K2O + Ga2O3 = 2 K3GaO3,-45
Rb,3 Rb2O + Ga2O3 = 2 Rb3GaO3,-47
Cs,3 Cs2O + Ga2O3 = 2 Cs3GaO3,-41